Relaxed crystal structure (computed, machine-learned potential, ±5 kJ/mol per atom)

### BaH3AsO5
Space group Pbca (No. 61), 80 atoms in the conventional cell
Cell: a = 7.750 Å, b = 8.698 Å, c = 14.554 Å
Ba ×8 at 0.6385 0.6850 0.9183; neighbours 9 O at 2.71–3.20 Å
As ×8 at 0.1505 0.5592 0.8864; neighbours 4 O at 1.67–1.75 Å
H ×8 at 0.4042 0.9013 0.7271; neighbours 1 O at 0.98 Å
H ×8 at 0.4529 0.8273 0.6322; neighbours 1 O at 0.98 Å
H ×8 at 0.2741 0.7525 0.8071; neighbours 1 O at 0.99 Å
O ×8 at 0.8785 0.5960 0.3388; neighbours 2 H at 0.98 Å, 2 Ba at 2.71–2.90 Å
O ×8 at 0.9908 0.6610 0.9337; neighbours 1 As at 1.67 Å, 2 Ba at 2.75–2.78 Å
O ×8 at 0.3179 0.5558 0.9582; neighbours 1 As at 1.67 Å, 3 Ba at 2.78–3.20 Å
O ×8 at 0.0900 0.3883 0.8456; neighbours 1 As at 1.67 Å, 1 Ba at 2.72 Å
O ×8 at 0.2116 0.6590 0.7869; neighbours 1 H at 0.99 Å, 1 As at 1.75 Å, 1 Ba at 3.05 Å
Volume 122.6 Å³ per formula unit, formation energy -1780 kJ/mol